## Crystal structures (calculated, ±6 kJ/mol per atom)

LaTe2
Space group Pba2 (No. 32), 24 atoms in the conventional cell
Cell: a = 9.045 Å, b = 9.061 Å, c = 9.136 Å
La ×4 at 0.7612 0.2514 0.2732; neighbours 9 Te at 3.24–3.47 Å, 4 La at 4.52 Å
La ×2 at 0.5000 0.0000 0.7276; neighbours 9 Te at 3.29–3.38 Å, 4 La at 4.52 Å
La ×2 at 0.5000 0.5000 0.7273; neighbours 9 Te at 3.29–3.38 Å, 4 La at 4.52 Å
Te ×4 at 0.0275 0.2499 0.0005; neighbours 2 Te at 3.01–3.05 Å, 4 La at 3.27–3.47 Å
Te ×4 at 0.7499 0.0034 0.9989; neighbours 2 Te at 3.01–3.05 Å, 4 La at 3.35–3.39 Å
Te ×4 at 0.2521 0.2497 0.6330; neighbours 5 La at 3.29–3.33 Å
Te ×2 at 0.0000 0.0000 0.3671; neighbours 5 La at 3.25–3.38 Å
Te ×2 at 0.0000 0.5000 0.3676; neighbours 5 La at 3.24–3.39 Å
Volume 93.6 Å³ per formula unit, formation energy -464 kJ/mol

LaTe2
Space group Pc (No. 7), 12 atoms in the conventional cell
Cell: a = 9.136 Å, b = 4.521 Å, c = 9.064 Å, β = 90.00 °
La ×2 at 0.7268 0.0226 0.4999; neighbours 9 Te at 3.25–3.47 Å, 4 La at 4.52–4.54 Å
La ×2 at 0.2725 0.4984 0.7501; neighbours 9 Te at 3.29–3.38 Å, 4 La at 4.52 Å
Te ×2 at 0.9995 0.5552 0.5003; neighbours 2 Te at 3.01–3.05 Å, 4 La at 3.27–3.47 Å
Te ×2 at 0.0011 0.9962 0.7497; neighbours 2 Te at 3.01–3.05 Å, 4 La at 3.35–3.38 Å
Te ×2 at 0.3670 0.0042 0.5000; neighbours 5 La at 3.29–3.33 Å
Te ×2 at 0.6326 0.4997 0.7500; neighbours 5 La at 3.25–3.39 Å
Volume 93.6 Å³ per formula unit, formation energy -464 kJ/mol

La5TlTe8
Space group I-4 (No. 82), 28 atoms in the conventional cell
Cell: a = 9.648 Å, c = 9.607 Å
La ×8 at 0.6295 0.7475 0.3791; neighbours 8 Te at 3.22–3.47 Å, 6 La at 4.46–4.60 Å
La ×2 at 0.5000 0.5000 0.0000; neighbours 8 Te at 3.25–3.37 Å, 8 La at 4.48–4.53 Å
Tl ×2 at 0.5000 0.0000 0.7500; neighbours 8 Te at 3.32–3.49 Å
Te ×8 at 0.9239 0.6772 0.5574; neighbours 5 La at 3.22–3.47 Å, 1 Tl at 3.49 Å
Te ×8 at 0.3321 0.5785 0.2974; neighbours 5 La at 3.24–3.39 Å, 1 Tl at 3.32 Å
Volume 447.2 Å³ per formula unit, formation energy -2273 kJ/mol

LaTl9Te6
Space group I4/m (No. 87), 32 atoms in the conventional cell
Cell: a = 8.823 Å, c = 13.121 Å
La ×2 at 0.0000 0.0000 0.0000; neighbours 6 Te at 3.19–3.23 Å, 8 Tl at 4.10 Å
Tl ×16 at 0.8405 0.6350 0.1603; neighbours 4 Te at 3.19–3.49 Å, 3 Tl at 3.49–3.51 Å, 1 La at 4.10 Å
Tl ×2 at 0.5000 0.5000 0.0000; neighbours 6 Te at 3.37–3.40 Å
Te ×8 at 0.6683 0.8461 0.0000; neighbours 7 Tl at 3.19–3.49 Å, 1 La at 3.23 Å
Te ×4 at 0.5000 0.5000 0.2570; neighbours 1 La at 3.19 Å, 5 Tl at 3.37–3.47 Å
Volume 510.7 Å³ per formula unit, formation energy -787 kJ/mol
Same arrangement of atoms: CeTl9Te6

LaUTe6
Space group Amm2 (No. 38), 16 atoms in the conventional cell
Cell: a = 4.368 Å, b = 4.367 Å, c = 25.493 Å
La ×2 at 0.0000 0.5000 0.6675; neighbours 9 Te at 3.25–3.35 Å, 4 La at 4.37 Å
U ×2 at 0.5000 0.0000 0.8343; neighbours 9 Te at 3.22–3.24 Å, 4 U at 4.37 Å
Te ×2 at 0.5000 0.5000 0.9280; neighbours 4 Te at 3.09 Å, 2 U at 3.24 Å
Te ×2 at 0.0000 0.0000 0.5680; neighbours 4 Te at 3.09 Å, 2 La at 3.35 Å
Te ×2 at 0.5000 0.0000 0.7078; neighbours 1 U at 3.23 Å, 4 La at 3.25 Å
Te ×2 at 0.0000 0.5000 0.7986; neighbours 4 U at 3.22 Å, 1 La at 3.34 Å
Te ×2 at 0.5000 0.5000 0.5677; neighbours 4 Te at 3.09 Å, 2 La at 3.35 Å
Te ×2 at 0.0000 0.0000 0.9282; neighbours 4 Te at 3.09 Å, 2 U at 3.24 Å
Volume 243.1 Å³ per formula unit, formation energy -806 kJ/mol

LaTh
Space group R-3m (No. 166), 6 atoms in the conventional cell
Cell: a = 3.621 Å, c = 17.916 Å
La ×3 at 0.6667 0.3333 0.3333; neighbours 6 La at 3.62 Å, 12 Th at 3.64–5.14 Å
Th ×3 at 0.3333 0.6667 0.1667; neighbours 6 Th at 3.62 Å, 12 La at 3.64–5.14 Å
Volume 67.8 Å³ per formula unit, formation energy 8 kJ/mol
Same arrangement of atoms: NdTh, CeTh

La3Tl
Space group Pm-3m (No. 221), 4 atoms in the conventional cell
Cell: a = 5.023 Å
La ×3 at 0.0000 0.5000 0.5000; neighbours 14 La at 3.55–5.02 Å, 4 Tl at 3.55 Å
Tl ×1 at 0.0000 0.0000 0.0000; neighbours 12 La at 3.55 Å
Volume 126.7 Å³ per formula unit, formation energy -124 kJ/mol
Same arrangement of atoms: Pr3Np, Ce3Ti, LiSm3, MgLa3

La3Tl
Space group I4/mmm (No. 139), 8 atoms in the conventional cell
Cell: a = 4.937 Å, c = 10.361 Å
La ×4 at 0.5000 0.0000 0.7500; neighbours 12 La at 3.49–4.94 Å, 4 Tl at 3.58 Å
La ×2 at 0.5000 0.5000 0.0000; neighbours 4 Tl at 3.49 Å, 12 La at 3.58–4.94 Å
Tl ×2 at 0.5000 0.5000 0.5000; neighbours 12 La at 3.49–3.58 Å
Volume 126.3 Å³ per formula unit, formation energy -117 kJ/mol